## Polymorphs of Y2Au2Sn (computed, ±0.8 kcal/mol)

1) P4_2/mnm, 112.7 Å³ per formula unit, relative energy 0.0 kcal/mol
   Y: 6 Au at 2.89–3.05 Å, 7 Y at 3.47–4.27 Å, 4 Sn at 3.47 Å
   Y: 6 Au at 2.94–2.96 Å, 4 Sn at 3.40 Å, 7 Y at 3.75–4.27 Å
   Sn: 4 Au at 3.07 Å, 8 Y at 3.40–3.47 Å
   Au: 2 Au at 2.79–3.30 Å, 6 Y at 2.89–3.05 Å, 2 Sn at 3.07 Å

2) P4/mbm, 113.4 Å³ per formula unit, relative energy 0.2 kcal/mol
   Y: 6 Au at 2.91–3.00 Å, 4 Sn at 3.44 Å, 7 Y at 3.72–4.05 Å
   Sn: 4 Au at 3.04 Å, 8 Y at 3.44 Å
   Au: 1 Au at 2.79 Å, 6 Y at 2.91–3.00 Å, 2 Sn at 3.04 Å

---

## K2YAuA6, A = Cl, Br and I, space group Fm-3m (No. 225) (±0.03 eV per atom)

| compound | a (Å) | shortest distance from A (Å) | formation energy (eV per formula unit) |
| --- | --- | --- | --- |
| K2YAuCl6 | 10.535 | 2.59 | -18.88 |
| K2YAuBr6 | 11.057 | 2.75 | -15.49 |
| K2YAuI6 | 11.820 | 2.94 | -11.75 |